# Relaxed crystal structure (computed, machine-learned potential, ±0.7 kcal/mol per atom)

Li2VBO4
Space group Pna2_1 (No. 33), 32 atoms in the conventional cell
Cell: a = 9.998 Å, b = 4.858 Å, c = 6.087 Å
Li ×4 at 0.5801 0.1766 0.8674; neighbours 4 O at 1.90–2.03 Å
Li ×4 at 0.6555 0.6759 0.1173; neighbours 4 O at 1.86–2.01 Å
V ×4 at 0.6625 0.6712 0.6249; neighbours 4 O at 1.87–1.91 Å
B ×4 at 0.5915 0.1703 0.3661; neighbours 4 O at 1.48 Å
O ×4 at 0.5543 0.7707 0.8633; neighbours 1 B at 1.49 Å, 1 V at 1.87 Å, 2 Li at 1.90–1.99 Å
O ×4 at 0.6086 0.8671 0.3711; neighbours 1 B at 1.48 Å, 2 Li at 1.86–1.90 Å, 1 V at 1.89 Å
O ×4 at 0.6534 0.2867 0.5682; neighbours 1 B at 1.49 Å, 1 V at 1.90 Å, 2 Li at 2.01–2.03 Å
O ×4 at 0.6558 0.2810 0.1636; neighbours 1 B at 1.49 Å, 1 V at 1.91 Å, 2 Li at 1.94–2.02 Å
Volume 73.9 Å³ per formula unit, formation energy -457 kcal/mol